## Relaxed crystal structures (computed, ±0.03 eV/atom)

Na3Ca2Ta10Si3P15O72
Space group P1 (No. 1), 105 atoms in the conventional cell
Cell: a = 8.695 Å, b = 8.695 Å, c = 22.368 Å, α = 90.09 °, β = 90.04 °, γ = 119.99 °
Na: neighbours 6 O at 2.35–2.64 Å
Ca: neighbours 6 O at 2.22–2.31 Å
Ta: neighbours 6 O at 1.86–2.08 Å
Si: neighbours 4 O at 1.59–1.64 Å
P: neighbours 4 O at 1.47–1.59 Å
O: neighbours 0 to 1 P at 1.47–1.59 Å, 0 to 1 Ta at 1.86–2.08 Å, 0 to 1 Si at 1.59–1.64 Å, 0 to 1 Ca at 2.22–2.31 Å, 0 to 1 Na at 2.35–2.64 Å
Volume 1464.6 Å³ per formula unit, formation energy -2.843 eV/atom

Na7CaTi3Si3P3O24
Space group P1 (No. 1), 123 atoms in the conventional cell
Cell: a = 8.890 Å, b = 8.890 Å, c = 21.543 Å, α = 90.14 °, β = 90.10 °, γ = 119.90 °
Na: neighbours 6 to 8 O at 2.26–3.03 Å
Ca: neighbours 6 O at 2.17–2.38 Å
Ti: neighbours 6 O at 1.80–2.17 Å
Si: neighbours 4 O at 1.57–1.70 Å
P: neighbours 4 O at 1.49–1.59 Å
O: neighbours 0 to 1 P at 1.49–1.59 Å, 0 to 1 Ca at 2.17–2.38 Å, 0 to 3 Na at 2.26–3.03 Å, 0 to 1 Ti at 1.80–2.17 Å, 0 to 1 Si at 1.57–1.70 Å
Volume 492.0 Å³ per formula unit, formation energy -2.851 eV/atom

Na6CaTi3Si2P4O24
Space group P1 (No. 1), 120 atoms in the conventional cell
Cell: a = 8.817 Å, b = 8.826 Å, c = 21.607 Å, α = 89.34 °, β = 89.56 °, γ = 60.13 °
Na: neighbours 6 to 8 O at 2.23–3.04 Å
Ca: neighbours 6 O at 2.14–2.40 Å
Ti: neighbours 6 O at 1.80–2.19 Å
Si: neighbours 4 O at 1.56–1.69 Å
P: neighbours 4 O at 1.49–1.60 Å
O: neighbours 0 to 1 P at 1.49–1.60 Å, 0 to 1 Ca at 2.14–2.40 Å, 0 to 3 Na at 2.23–3.04 Å, 0 to 1 Ti at 1.80–2.19 Å, 0 to 1 Si at 1.56–1.69 Å
Volume 486.0 Å³ per formula unit, formation energy -2.840 eV/atom

Na4CaTiSiP2O12
Space group Cc (No. 9), 252 atoms in the conventional cell
Cell: a = 15.595 Å, b = 9.057 Å, c = 21.387 Å, β = 92.17 °
Na: neighbours 5 to 8 O at 2.20–3.05 Å
Ca: neighbours 7 to 8 O at 2.14–3.09 Å
Ti: neighbours 5 to 6 O at 1.76–2.16 Å
Si: neighbours 4 O at 1.56–1.76 Å
P: neighbours 4 O at 1.50–1.59 Å
O: neighbours 0 to 1 Si at 1.56–1.76 Å, 1 to 4 Na at 2.20–3.05 Å, 0 to 1 Ca at 2.14–3.09 Å, 0 to 1 P at 1.50–1.59 Å, 0 to 1 Ti at 1.76–2.16 Å
Volume 251.6 Å³ per formula unit, formation energy -2.798 eV/atom

Na7Ca2Ti2SiP5O24
Space group P1 (No. 1), 123 atoms in the conventional cell
Cell: a = 8.960 Å, b = 8.981 Å, c = 21.387 Å, α = 89.07 °, β = 88.90 °, γ = 60.50 °
Na: neighbours 5 to 8 O at 2.20–3.05 Å
Ca: neighbours 6 to 7 O at 2.15–3.01 Å
Ti: neighbours 5 to 6 O at 1.77–2.23 Å
Si: neighbours 4 O at 1.56–1.72 Å
P: neighbours 4 O at 1.49–1.64 Å
O: neighbours 0 to 1 P at 1.49–1.64 Å, 0 to 1 Ti at 1.77–2.23 Å, 0 to 3 Na at 2.20–3.05 Å, 0 to 1 Si at 1.56–1.72 Å, 0 to 1 Ca at 2.15–3.01 Å
Volume 499.3 Å³ per formula unit, formation energy -2.792 eV/atom

Na5CaTi3SiP5O24
Space group P1 (No. 1), 117 atoms in the conventional cell
Cell: a = 8.742 Å, b = 8.774 Å, c = 21.535 Å, α = 89.63 °, β = 89.95 °, γ = 60.23 °
Na: neighbours 6 to 9 O at 2.22–3.05 Å
Ca: neighbours 6 to 7 O at 2.14–2.90 Å
Ti: neighbours 6 O at 1.81–2.14 Å
Si: neighbours 4 O at 1.59–1.67 Å
P: neighbours 4 O at 1.49–1.58 Å
O: neighbours 0 to 1 P at 1.49–1.58 Å, 0 to 1 Ca at 2.14–2.90 Å, 0 to 3 Na at 2.22–3.05 Å, 0 to 1 Ti at 1.81–2.14 Å, 0 to 1 Si at 1.59–1.67 Å
Volume 477.9 Å³ per formula unit, formation energy -2.824 eV/atom